## Relaxed crystal structures (computed, machine-learned potential, ±0.03 eV per atom)

### Li5SbS4
Space group Pmmn (No. 59), 20 atoms in the conventional cell, origin choice 2
Cell: a = 7.595 Å, b = 9.224 Å, c = 5.392 Å
Li ×8 at 0.5305 0.5431 0.7482
Li ×2 at 0.2500 0.7500 0.2988
Sb ×2 at 0.7500 0.7500 0.3476
S ×4 at 0.7500 0.4615 0.4484
S ×4 at 0.5136 0.7500 0.0432
Volume 188.9 Å³ per formula unit, formation energy −11.34 eV per formula unit

---

### KCa2Be2AlSi12O30
Space group Ccc2 (No. 37), 192 atoms in the conventional cell
Cell: a = 10.373 Å, b = 17.958 Å, c = 13.828 Å
K ×4 at 0.0000 0.0000 0.7506
Ca ×8 at 0.4889 0.1626 0.2497
Be ×4 at 0.2500 0.7500 0.7491
Be ×4 at 0.5000 0.0000 0.2502
Al ×4 at 0.7500 0.2500 0.2506
Si ×8 at 0.3003 0.0422 0.6129
Si ×8 at 0.2953 0.0416 0.3877
Si ×8 at 0.2080 0.1254 0.8904
Si ×8 at 0.2079 0.1254 0.1145
Si ×8 at 0.4148 0.6681 0.1092
Si ×8 at 0.4131 0.6709 0.8853
O ×8 at 0.2345 0.0380 0.1358
O ×8 at 0.2286 0.0387 0.8665
O ×8 at 0.3374 0.0470 0.4998
O ×8 at 0.1870 0.1030 0.6342
O ×8 at 0.1778 0.0992 0.3667
O ×8 at 0.4143 0.0555 0.3182
O ×8 at 0.4198 0.0578 0.6814
O ×8 at 0.2374 0.1427 0.0019
O ×8 at 0.2998 0.1762 0.8234
O ×8 at 0.2894 0.1788 0.1820
O ×8 at 0.3771 0.2613 0.3172
O ×8 at 0.3856 0.2614 0.6778
O ×8 at 0.4407 0.6424 0.3628
O ×8 at 0.4459 0.6334 0.6340
O ×8 at 0.4065 0.3061 0.4984
Volume 644.0 Å³ per formula unit, formation energy −155.48 eV per formula unit

---

### Dy2TeO6
Space group P321 (No. 150), 27 atoms in the conventional cell
Cell: a = 9.028 Å, c = 5.203 Å
Dy ×3 at 0.0000 0.6150 0.5000
Dy ×3 at 0.0000 0.2780 0.0000
Te ×2 at 0.3333 0.6667 0.9954
Te ×1 at 0.0000 0.0000 0.5000
O ×6 at 0.0734 0.8755 0.2890
O ×6 at 0.2268 0.7612 0.7825
O ×6 at 0.1343 0.5427 0.2068
Volume 122.4 Å³ per formula unit, formation energy −25.49 eV per formula unit

---

### LiCuO2
Space group Cm (No. 8), 16 atoms in the conventional cell
Cell: a = 9.763 Å, b = 2.684 Å, c = 7.413 Å, β = 124.30 °
Li ×2 at 0.6751 0.0000 0.9005
Li ×2 at 0.4470 0.5000 0.4326
Cu ×2 at 0.6236 0.5000 0.2557
Cu ×2 at 0.8483 0.0000 0.7299
O ×2 at 0.7723 0.5000 0.8174
O ×2 at 0.4364 0.0000 0.6564
O ×2 at 0.5559 0.0000 0.3542
O ×2 at 0.2059 0.5000 0.1773
Volume 40.1 Å³ per formula unit, formation energy −4.92 eV per formula unit

---

### Na2MgSm2Ti3O10
Space group Cm (No. 8), 36 atoms in the conventional cell
Cell: a = 5.335 Å, b = 5.335 Å, c = 17.300 Å, β = 98.61 °
Na ×2 at 0.7561 0.5000 0.5193
Na ×2 at 0.1955 0.5000 0.3942
Sm ×2 at 0.9742 0.5000 0.9366
Sm ×2 at 0.0872 0.5000 0.1706
Mg ×2 at 0.8538 0.5000 0.7201
Ti ×2 at 0.6440 0.5000 0.2879
Ti ×2 at 0.3123 0.5000 0.6348
Ti ×2 at 0.5263 0.5000 0.0448
O ×4 at 0.8823 0.2500 0.2638
O ×4 at 0.0788 0.7501 0.6687
O ×2 at 0.6939 0.5000 0.3907
O ×2 at 0.2630 0.5000 0.5333
O ×4 at 0.7768 0.2501 0.0461
O ×2 at 0.4704 0.5000 0.9313
O ×2 at 0.5807 0.5000 0.1578
Volume 243.4 Å³ per formula unit, formation energy −53.99 eV per formula unit

---

### MgPr2S4
Space group Pnma (No. 62), 28 atoms in the conventional cell
Cell: a = 12.956 Å, b = 3.943 Å, c = 13.669 Å
Pr ×4 at 0.1232 0.2500 0.0737
Pr ×4 at 0.1311 0.2500 0.7077
Mg ×4 at 0.1074 0.7500 0.4590
S ×4 at 0.0023 0.7500 0.6140
S ×4 at 0.0231 0.2500 0.8862
S ×4 at 0.2306 0.2500 0.2475
S ×4 at 0.2702 0.7500 0.0146
Volume 174.6 Å³ per formula unit, formation energy −14.49 eV per formula unit